Crystal structures (computed, ±0.7 kcal/mol per atom)

### ZnRu2N6Br7
Space group P1 (No. 1), 32 atoms in the conventional cell
Cell: a = 7.245 Å, b = 9.369 Å, c = 10.692 Å, α = 89.89 °, β = 87.91 °, γ = 90.00 °
Zn ×1 at 0.8707 0.0617 0.2992
Zn ×1 at 0.1294 0.5629 0.7008
Ru ×1 at 0.6218 0.2977 0.1383
Ru ×1 at 0.3781 0.7984 0.8617
Ru ×1 at 0.8877 0.2800 0.8248
Ru ×1 at 0.1122 0.7792 0.1751
Br ×1 at 0.9928 0.2710 0.1910
Br ×1 at 0.0072 0.7718 0.8091
Br ×1 at 0.6010 0.6029 0.6435
Br ×1 at 0.3847 0.4695 0.3518
Br ×1 at 0.3988 0.1012 0.3563
Br ×1 at 0.6155 0.9709 0.6485
Br ×1 at 0.7275 0.1020 0.9677
Br ×1 at 0.2509 0.9736 0.0314
Br ×1 at 0.2726 0.6018 0.0323
Br ×1 at 0.7490 0.4738 0.9686
Br ×1 at 0.2687 0.2276 0.7562
Br ×1 at 0.7312 0.7266 0.2438
Br ×1 at 0.9945 0.0211 0.4958
Br ×1 at 0.0058 0.5225 0.5042
N ×1 at 0.0582 0.1186 0.7743
N ×1 at 0.8823 0.8854 0.1898
N ×1 at 0.9417 0.6177 0.2256
N ×1 at 0.1177 0.3861 0.8102
N ×1 at 0.6132 0.1487 0.2736
N ×1 at 0.4015 0.9580 0.7424
N ×1 at 0.3868 0.6499 0.7263
N ×1 at 0.5985 0.4569 0.2576
N ×1 at 0.7656 0.2955 0.7024
N ×1 at 0.2343 0.7941 0.2976
N ×1 at 0.4159 0.2862 0.0860
N ×1 at 0.5840 0.7866 0.9140
Volume 362.6 Å³ per formula unit, formation energy 268 kcal/mol

---

### N3S4Br3
Space group P2_1/c (No. 14), 40 atoms in the conventional cell
Cell: a = 6.077 Å, b = 8.591 Å, c = 17.912 Å, β = 91.03 °
S ×4 at 0.4692 0.1517 0.6846
S ×4 at 0.1984 0.2556 0.7343
S ×4 at 0.9978 0.4004 0.5964
S ×4 at 0.3782 0.2541 0.5262
Br ×4 at 0.9266 0.5161 0.1036
Br ×4 at 0.2137 0.7101 0.1241
Br ×4 at 0.5246 0.9247 0.1472
N ×4 at 0.1596 0.1495 0.0331
N ×4 at 0.0480 0.1531 0.1774
N ×4 at 0.4774 0.3190 0.0982
Volume 233.8 Å³ per formula unit, formation energy 89 kcal/mol


Crystal structures (±0.03 eV/atom)

ZnN2Br2
Space group C2/m (No. 12), 20 atoms in the conventional cell
Cell: a = 11.332 Å, b = 9.164 Å, c = 7.955 Å, β = 134.16 °
Zn ×4 at 0.7503 0.5000 0.9870
Br ×4 at 0.7499 0.5000 0.7087
Br ×4 at 0.7508 0.0000 0.7365
N ×8 at 0.9961 0.2496 0.2460
Volume 148.2 Å³ per formula unit, formation energy 1.505 eV/atom

ZrNBr
Space group P-3m1 (No. 164), 6 atoms in the conventional cell
Cell: a = 3.458 Å, c = 11.632 Å
Zr ×2 at 0.0000 0.0000 0.8120
Br ×2 at 0.6667 0.3333 0.3596
N ×2 at 0.6667 0.3333 0.8628
Volume 60.2 Å³ per formula unit, formation energy -1.504 eV/atom
Same arrangement of atoms: ZrNCl